Relaxed crystal structure (calculated, from a machine-learned potential, ±0.7 kcal/mol per atom)

### SrP2O6
Space group P2_1/c (No. 14), 72 atoms in the conventional cell
Cell: a = 7.158 Å, b = 7.913 Å, c = 17.300 Å, β = 90.59 °
Sr ×4 at 0.5176 0.6579 0.8256
Sr ×4 at 0.9818 0.1144 0.6037
P ×4 at 0.2413 0.7872 0.5898
P ×4 at 0.6383 0.8028 0.5396
P ×4 at 0.1283 0.5126 0.6935
P ×4 at 0.7282 0.5142 0.6420
O ×4 at 0.7398 0.3373 0.6135
O ×4 at 0.9122 0.5620 0.6891
O ×4 at 0.5667 0.5566 0.6913
O ×4 at 0.9129 0.3380 0.9638
O ×4 at 0.2712 0.9049 0.6560
O ×4 at 0.6760 0.9442 0.5942
O ×4 at 0.7375 0.6337 0.5685
O ×4 at 0.1595 0.1717 0.1826
O ×4 at 0.1976 0.9070 0.2656
O ×4 at 0.2059 0.9005 0.1177
O ×4 at 0.6900 0.6770 0.9573
O ×4 at 0.4229 0.7447 0.0407
Volume 122.5 Å³ per formula unit, formation energy -595 kcal/mol